Crystal structure (computed, from a machine-learned potential, ±0.05 eV per atom)

### Mg45H58Si32O138
Space group C2/m (No. 12), 546 atoms in the conventional cell
Cell: a = 81.212 Å, b = 9.206 Å, c = 7.228 Å, β = 91.32 °
Volume 2701.5 Å³ per formula unit, formation energy -707.36 eV per formula unit